Crystal structures (calculated, ±0.03 eV/atom)

### Sr2MgTiMoO6
Space group P1 (No. 1), 11 atoms in the conventional cell
Cell: a = 5.613 Å, b = 5.644 Å, c = 5.662 Å, α = 62.44 °, β = 62.14 °, γ = 82.13 °
Sr ×1; neighbours 8 O at 2.44–3.09 Å
Sr ×1; neighbours 9 O at 2.43–3.22 Å
Mg ×1; neighbours 5 O at 1.93–2.15 Å
Ti ×1; neighbours 5 O at 1.87–2.32 Å, 1 Mo at 2.67 Å
Mo ×1; neighbours 6 O at 2.03–2.27 Å, 1 Ti at 2.67 Å
O ×1; neighbours 1 Ti at 1.95 Å, 1 Mo at 2.14 Å, 1 Mg at 2.15 Å, 3 Sr at 2.49–2.95 Å
O ×1; neighbours 1 Mg at 1.95 Å, 1 Mo at 2.19 Å, 1 Ti at 2.32 Å, 3 Sr at 2.43–2.89 Å
O ×1; neighbours 1 Ti at 1.92 Å, 1 Mg at 2.12 Å, 1 Mo at 2.27 Å, 3 Sr at 2.52–3.22 Å
O ×1; neighbours 1 Ti at 2.00 Å, 1 Mg at 2.02 Å, 1 Mo at 2.16 Å, 2 Sr at 2.45–2.59 Å
O ×1; neighbours 1 Mg at 1.93 Å, 1 Mo at 2.03 Å, 3 Sr at 2.43–3.21 Å
O ×1; neighbours 1 Ti at 1.87 Å, 1 Mo at 2.15 Å, 3 Sr at 2.48–3.09 Å
Volume 139.9 Å³ per formula unit, formation energy -2.723 eV/atom

---

### MgY3P3O12
Space group C2 (No. 5), 38 atoms in the conventional cell
Cell: a = 11.678 Å, b = 6.891 Å, c = 6.277 Å, β = 90.91 °
Y ×4; neighbours 8 O at 2.32–2.57 Å
Y ×2; neighbours 8 O at 2.30–2.82 Å
Mg ×2; neighbours 2 O at 2.20 Å
P ×4; neighbours 4 O at 1.52–1.54 Å
P ×2; neighbours 4 O at 1.51–1.53 Å
O ×4; neighbours 1 P at 1.54 Å, 2 Y at 2.34–2.46 Å
O ×4; neighbours 1 P at 1.52 Å, 2 Y at 2.30–2.57 Å
O ×4; neighbours 1 P at 1.51 Å, 2 Y at 2.30–2.35 Å
O ×4; neighbours 1 P at 1.53 Å, 2 Y at 2.32–2.57 Å
O ×4; neighbours 1 P at 1.53 Å, 2 Y at 2.32–2.44 Å
O ×4; neighbours 1 P at 1.53 Å, 1 Mg at 2.20 Å, 2 Y at 2.34–2.82 Å
Volume 252.5 Å³ per formula unit, formation energy -3.109 eV/atom